## Crystal structures (computed, from a machine-learned potential, ±0.05 eV per atom)

### Zn4Nb2O9
Space group P-3c1 (No. 165), 30 atoms in the conventional cell
Cell: a = 5.169 Å, c = 14.077 Å
Nb ×4 at 0.0000 0.0000 0.3599; neighbours 6 O at 1.88–2.14 Å
Zn ×4 at 0.3333 0.6667 0.0161; neighbours 6 O at 2.06–2.17 Å
Zn ×4 at 0.3333 0.6667 0.7983; neighbours 6 O at 1.98–2.33 Å
O ×6 at 0.2855 0.2855 0.7500; neighbours 2 Zn at 1.98 Å, 2 Nb at 2.14 Å
O ×12 at 0.6818 0.6592 0.5842; neighbours 1 Nb at 1.88 Å, 3 Zn at 2.06–2.33 Å
Volume 162.8 Å³ per formula unit, formation energy -34.48 eV per formula unit
Same arrangement of atoms: Zn4Ta2O9, Mg4Nb2O9, Co4Ta2O9, Ca4Ta2O9

### ZnNb2O6
Space group Pbcn (No. 60), 36 atoms in the conventional cell
Cell: a = 14.146 Å, b = 5.708 Å, c = 5.015 Å
Nb ×8 at 0.8397 0.6825 0.7479; neighbours 6 O at 1.79–2.27 Å
Zn ×4 at 0.5000 0.6736 0.7500; neighbours 6 O at 2.06–2.16 Å
O ×8 at 0.7559 0.3781 0.9174; neighbours 3 Nb at 1.95–2.27 Å
O ×8 at 0.4199 0.3829 0.9099; neighbours 1 Nb at 1.79 Å, 2 Zn at 2.07–2.16 Å
O ×8 at 0.4044 0.8951 0.9298; neighbours 2 Nb at 1.91–2.08 Å, 1 Zn at 2.06 Å
Volume 101.2 Å³ per formula unit, formation energy -23.92 eV per formula unit

### Zn3Nb2O8
Space group C2/c (No. 15), 52 atoms in the conventional cell
Cell: a = 18.945 Å, b = 5.875 Å, c = 5.183 Å, β = 90.02 °
Nb ×8 at 0.1147 0.8368 0.2592; neighbours 6 O at 1.81–2.25 Å
Zn ×4 at 0.5000 0.8450 0.2500; neighbours 6 O at 2.09–2.15 Å
Zn ×8 at 0.2792 0.8449 0.2395; neighbours 4 O at 1.95–2.10 Å
O ×8 at 0.0589 0.3754 0.9103; neighbours 1 Nb at 1.81 Å, 2 Zn at 2.09–2.15 Å
O ×8 at 0.4310 0.3853 0.5761; neighbours 2 Nb at 1.96–2.04 Å, 1 Zn at 2.09 Å
O ×8 at 0.1925 0.3561 0.6300; neighbours 3 Zn at 1.96–2.10 Å, 1 Nb at 1.98 Å
O ×8 at 0.3197 0.5999 0.4454; neighbours 1 Zn at 1.95 Å, 2 Nb at 2.01–2.25 Å
Volume 144.2 Å³ per formula unit, formation energy -31.08 eV per formula unit

### Nb3Os2
Space group Cmm2 (No. 35), 60 atoms in the conventional cell
Cell: a = 13.880 Å, b = 13.922 Å, c = 5.052 Å
Nb ×4 at 0.1048 0.0000 0.4993; neighbours 8 Nb at 2.70–3.25 Å, 7 Os at 2.91–3.24 Å
Nb ×4 at 0.5000 0.8978 0.9956; neighbours 7 Nb at 2.72–3.28 Å, 8 Os at 2.83–3.15 Å
Nb ×8 at 0.2051 0.1663 0.5028; neighbours 9 Nb at 2.64–3.16 Å, 5 Os at 2.77–3.09 Å
Nb ×8 at 0.3322 0.7975 0.0020; neighbours 9 Nb at 2.64–3.16 Å, 5 Os at 2.76–3.09 Å
Nb ×4 at 0.5000 0.6805 0.7504; neighbours 9 Nb at 2.52–3.27 Å, 5 Os at 2.81–2.89 Å
Nb ×4 at 0.6798 0.0000 0.7517; neighbours 7 Os at 2.52–2.85 Å, 7 Nb at 3.08–3.25 Å
Nb ×4 at 0.5000 0.3185 0.2512; neighbours 9 Nb at 2.52–3.28 Å, 5 Os at 2.83–2.89 Å
Os ×2 at 0.5000 0.0000 0.4807; neighbours 6 Os at 2.61–2.76 Å, 6 Nb at 2.83–2.97 Å
Os ×2 at 0.0000 0.0000 0.9986; neighbours 4 Os at 2.64 Å, 8 Nb at 2.81–2.92 Å
Os ×8 at 0.5956 0.8389 0.4992; neighbours 3 Os at 2.61–2.83 Å, 9 Nb at 2.77–2.98 Å
Os ×8 at 0.1655 0.9061 0.0023; neighbours 3 Os at 2.61–2.81 Å, 9 Nb at 2.76–2.98 Å
Os ×4 at 0.3202 0.0000 0.2497; neighbours 9 Nb at 2.52–3.24 Å, 5 Os at 2.76–2.83 Å
Volume 81.4 Å³ per formula unit, formation energy -1.29 eV per formula unit

### Nb3Os
Space group Pm-3n (No. 223), 8 atoms in the conventional cell
Cell: a = 5.128 Å
Nb ×6 at 0.2500 0.0000 0.5000; neighbours 10 Nb at 2.56–3.14 Å, 4 Os at 2.87 Å
Os ×2 at 0.0000 0.0000 0.0000; neighbours 12 Nb at 2.87 Å
Volume 67.4 Å³ per formula unit, formation energy -1.08 eV per formula unit
Same arrangement of atoms: Nb3Ga, Cr3Ge, Nb3Ir, Nb3Pt

### NbOsPb
Space group F-43m (No. 216), 12 atoms in the conventional cell
Cell: a = 6.317 Å
Nb ×4 at 0.7500 0.2500 0.7500; neighbours 4 Pb at 2.74 Å, 4 Os at 2.74 Å
Os ×4 at 0.0000 0.5000 0.0000; neighbours 4 Nb at 2.74 Å, 6 Pb at 3.16 Å
Pb ×4 at 0.0000 0.0000 0.0000; neighbours 4 Nb at 2.74 Å, 6 Os at 3.16 Å
Volume 63.0 Å³ per formula unit, formation energy 2.40 eV per formula unit
Same arrangement of atoms: MgCuBi, MnNiSb, LiGaSi, MnRuGa

### Nb2RuOs
Space group Amm2 (No. 38), 8 atoms in the conventional cell
Cell: a = 3.035 Å, b = 6.161 Å, c = 6.733 Å
Nb ×4 at 0.0000 0.7336 0.1231; neighbours 4 Ru at 2.69–2.80 Å, 4 Os at 2.72–2.77 Å, 6 Nb at 2.88–3.37 Å
Os ×2 at 0.5000 0.5000 0.8537; neighbours 8 Nb at 2.72–2.77 Å, 2 Os at 3.04 Å, 3 Ru at 3.05–3.10 Å
Ru ×2 at 0.5000 0.5000 0.4002; neighbours 8 Nb at 2.69–2.80 Å, 2 Ru at 3.04 Å, 3 Os at 3.05–3.10 Å
Volume 63.0 Å³ per formula unit, formation energy -0.83 eV per formula unit

### Ta2NbOs
Space group Fm-3m (No. 225), 16 atoms in the conventional cell
Cell: a = 6.419 Å
Ta ×8 at 0.7500 0.2500 0.7500; neighbours 4 Os at 2.78 Å, 4 Nb at 2.78 Å, 6 Ta at 3.21 Å
Nb ×4 at 0.5000 0.5000 0.5000; neighbours 8 Ta at 2.78 Å, 6 Os at 3.21 Å
Os ×4 at 0.0000 0.0000 0.0000; neighbours 8 Ta at 2.78 Å, 6 Nb at 3.21 Å
Volume 66.1 Å³ per formula unit, formation energy -1.37 eV per formula unit
Same arrangement of atoms: ZrRh2Zn, Hf2TcCu, LiMg2Pd, ErAg2Al